# Crystal structures (computed, ±5 kJ/mol per atom)

NiH20N2Se2O14
Space group P1 (No. 1), 78 atoms in the conventional cell
Cell: a = 8.545 Å, b = 9.132 Å, c = 11.743 Å, α = 90.00 °, β = 90.02 °, γ = 106.03 °
Ni: neighbours 4 O at 1.83–2.12 Å
H: neighbours 0 to 1 N at 1.01 Å, 0 to 1 O at 0.96–1.01 Å
Se: neighbours 3 O at 1.61–1.78 Å
N: neighbours 3 H at 1.01 Å
O: neighbours 0 to 1 Se at 1.61–1.78 Å, 0 to 2 H at 0.96–1.01 Å, 0 to 1 Ni at 1.83–2.12 Å, 0 to 1 O at 1.21 Å
Volume 440.4 Å³ per formula unit, formation energy -2389 kJ/mol

---

NiV2H24N8O10
Space group P-1 (No. 2), 45 atoms in the conventional cell
Cell: a = 5.990 Å, b = 7.203 Å, c = 9.101 Å, α = 106.71 °, β = 92.19 °, γ = 94.93 °
V ×2 at 0.5310 0.9006 0.6775; neighbours 5 O at 1.61–1.90 Å, 1 N at 2.10 Å
Ni ×1 at 0.0000 0.5000 0.0000; neighbours 6 N at 2.13 Å
H ×2 at 0.0092 0.5515 0.7232; neighbours 1 N at 1.02 Å
H ×2 at 0.9399 0.1137 0.8770; neighbours 1 N at 1.02 Å
H ×2 at 0.0731 0.1983 0.4265; neighbours 1 N at 1.02 Å
H ×2 at 0.8249 0.8375 0.0176; neighbours 1 N at 1.02 Å
H ×2 at 0.8324 0.8126 0.1890; neighbours 1 N at 1.01 Å
H ×2 at 0.8115 0.3721 0.7080; neighbours 1 N at 1.02 Å
H ×2 at 0.7393 0.6096 0.5052; neighbours 1 N at 1.02 Å
H ×2 at 0.5858 0.4684 0.1081; neighbours 1 N at 1.01 Å
H ×2 at 0.7644 0.6003 0.7823; neighbours 1 N at 1.02 Å
H ×2 at 0.5945 0.2966 0.9444; neighbours 1 N at 1.02 Å
H ×2 at 0.7077 0.2756 0.1043; neighbours 1 N at 1.02 Å
H ×2 at 0.2648 0.2085 0.5693; neighbours 1 N at 1.02 Å
N ×2 at 0.1194 0.4958 0.2227; neighbours 3 H at 1.02 Å, 1 Ni at 2.13 Å
N ×2 at 0.2354 0.2424 0.4691; neighbours 3 H at 1.02 Å, 1 V at 2.10 Å
N ×2 at 0.3156 0.6273 0.9559; neighbours 3 H at 1.01 Å, 1 Ni at 2.13 Å
N ×2 at 0.9190 0.7908 0.0929; neighbours 3 H at 1.01 Å, 1 Ni at 2.13 Å
O ×2 at 0.6503 0.1159 0.6171; neighbours 1 O at 1.46 Å, 1 V at 1.88 Å
O ×2 at 0.2297 0.8188 0.6968; neighbours 1 O at 1.46 Å, 1 V at 1.88 Å
O ×2 at 0.6677 0.9039 0.8345; neighbours 1 V at 1.61 Å
O ×2 at 0.5346 0.8372 0.2832; neighbours 1 O at 1.46 Å, 1 V at 1.90 Å
O ×2 at 0.3552 0.6617 0.6114; neighbours 1 O at 1.46 Å, 1 V at 1.86 Å
Volume 373.9 Å³ per formula unit, formation energy -2855 kJ/mol

---

# Crystal structures (±0.05 eV per atom)

### NiV5H20NO22
Space group P-1 (No. 2), 98 atoms in the conventional cell
Cell: a = 8.645 Å, b = 10.850 Å, c = 11.045 Å, α = 65.25 °, β = 72.87 °, γ = 71.92 °
V ×2 at 0.3044 0.2598 0.7668; neighbours 6 O at 1.60–2.31 Å
V ×2 at 0.6163 0.2273 0.5489; neighbours 6 O at 1.61–2.22 Å
V ×2 at 0.6355 0.2811 0.7985; neighbours 6 O at 1.60–2.35 Å
V ×2 at 0.6786 0.5095 0.5156; neighbours 6 O at 1.68–2.11 Å
V ×2 at 0.6497 0.4529 0.2676; neighbours 6 O at 1.61–2.22 Å
Ni ×2 at 0.2175 0.2615 0.2215; neighbours 6 O at 2.03–2.07 Å
H ×2 at 0.0325 0.1015 0.2599; neighbours 1 O at 0.98 Å
H ×2 at 0.9489 0.1547 0.3793; neighbours 1 O at 0.97 Å
H ×2 at 0.2425 0.1529 0.4659; neighbours 1 O at 0.98 Å
H ×2 at 0.3759 0.2432 0.3972; neighbours 1 O at 0.98 Å
H ×2 at 0.1325 0.4807 0.3056; neighbours 1 O at 0.97 Å
H ×2 at 0.9815 0.4759 0.2587; neighbours 1 O at 0.97 Å
H ×2 at 0.4361 0.3905 0.0130; neighbours 1 O at 0.98 Å
H ×2 at 0.4238 0.4345 0.1344; neighbours 1 O at 0.98 Å
H ×2 at 0.1236 0.3819 0.9708; neighbours 1 O at 0.98 Å
H ×2 at 0.9699 0.3464 0.0915; neighbours 1 O at 0.97 Å
H ×2 at 0.3896 0.1238 0.0547; neighbours 1 O at 0.98 Å
H ×2 at 0.3302 0.0130 0.1961; neighbours 1 O at 0.97 Å
H ×2 at 0.0432 0.9550 0.1490; neighbours 1 O at 0.97 Å
H ×2 at 0.0606 0.0970 0.0358; neighbours 1 O at 0.97 Å
H ×2 at 0.9593 0.1635 0.6135; neighbours 1 O at 0.97 Å
H ×2 at 0.0754 0.2505 0.6031; neighbours 1 O at 0.97 Å
H ×2 at 0.6747 0.1044 0.3234; neighbours 1 N at 1.02 Å
H ×2 at 0.7808 0.0793 0.1811; neighbours 1 N at 1.03 Å
H ×2 at 0.5880 0.1791 0.1864; neighbours 1 N at 1.02 Å
H ×2 at 0.6146 0.0069 0.2707; neighbours 1 N at 1.03 Å
N ×2 at 0.6642 0.0926 0.2393; neighbours 4 H at 1.02 Å
O ×2 at 0.1662 0.1707 0.8581; neighbours 1 V at 1.60 Å
O ×2 at 0.7162 0.1166 0.4763; neighbours 1 V at 1.61 Å
O ×2 at 0.7470 0.2073 0.9125; neighbours 1 V at 1.60 Å
O ×2 at 0.7986 0.6197 0.4024; neighbours 2 V at 1.68–2.05 Å
O ×2 at 0.7854 0.5751 0.1941; neighbours 2 V at 1.82–1.89 Å
O ×2 at 0.5214 0.6436 0.5903; neighbours 3 V at 1.94–2.00 Å
O ×2 at 0.7504 0.3382 0.1997; neighbours 1 V at 1.61 Å
O ×2 at 0.4950 0.5581 0.1617; neighbours 2 V at 1.82–1.91 Å
O ×2 at 0.4359 0.1605 0.6590; neighbours 2 V at 1.81–1.84 Å
O ×2 at 0.4544 0.2000 0.8760; neighbours 2 V at 1.82–1.84 Å
O ×2 at 0.7230 0.1755 0.6893; neighbours 2 V at 1.83–1.85 Å
O ×2 at 0.7687 0.4167 0.6546; neighbours 2 V at 1.70–2.01 Å
O ×2 at 0.5154 0.5982 0.3778; neighbours 6 V at 2.10–2.35 Å
O ×2 at 0.7432 0.3731 0.4369; neighbours 3 V at 1.88–2.00 Å
O ×2 at 0.0549 0.1316 0.3239; neighbours 2 H at 0.97 Å, 1 Ni at 2.05 Å
O ×2 at 0.3296 0.1781 0.3855; neighbours 2 H at 0.98 Å, 1 Ni at 2.04 Å
O ×2 at 0.0852 0.4206 0.2884; neighbours 2 H at 0.97 Å, 1 Ni at 2.04 Å
O ×2 at 0.4118 0.3597 0.1126; neighbours 2 H at 0.98 Å, 1 Ni at 2.06 Å
O ×2 at 0.0862 0.3481 0.0696; neighbours 2 H at 0.97 Å, 1 Ni at 2.03 Å
O ×2 at 0.3611 0.1026 0.1527; neighbours 2 H at 0.97 Å, 1 Ni at 2.07 Å
O ×2 at 0.0093 0.0538 0.1296; neighbours 2 H at 0.97 Å
O ×2 at 0.0749 0.1600 0.6066; neighbours 2 H at 0.97 Å
Volume 439.0 Å³ per formula unit, formation energy -74.11 eV per formula unit

### H7NO6
Space group P2_1 (No. 4), 56 atoms in the conventional cell
Cell: a = 3.438 Å, b = 12.798 Å, c = 11.115 Å, β = 90.76 °
H ×2 at 0.3092 0.5972 0.7621; neighbours 1 O at 0.98 Å
H ×2 at 0.0683 0.6894 0.7093; neighbours 1 O at 0.97 Å
H ×2 at 0.8935 0.2270 0.7623; neighbours 1 O at 0.97 Å
H ×2 at 0.9380 0.3298 0.6927; neighbours 1 O at 0.97 Å
H ×2 at 0.2903 0.9075 0.7829; neighbours 1 O at 0.97 Å
H ×2 at 0.2659 0.0001 0.8726; neighbours 1 O at 0.97 Å
H ×2 at 0.6824 0.0428 0.7389; neighbours 1 O at 0.99 Å
H ×2 at 0.0252 0.0453 0.6509; neighbours 1 O at 0.97 Å
H ×2 at 0.6072 0.1236 0.5704; neighbours 1 O at 1.01 Å
H ×2 at 0.7293 0.8145 0.9864; neighbours 1 O at 1.01 Å
H ×2 at 0.6746 0.9323 0.0437; neighbours 1 O at 0.98 Å
H ×2 at 0.9363 0.8430 0.1223; neighbours 1 O at 1.04 Å
H ×2 at 0.3294 0.2123 0.5017; neighbours 1 O at 1.00 Å
H ×2 at 0.6076 0.1305 0.4164; neighbours 1 O at 1.04 Å
N ×2 at 0.0262 0.8638 0.5594; neighbours 3 O at 1.23–1.27 Å
N ×2 at 0.3533 0.1342 0.0457; neighbours 3 O at 1.24–1.26 Å
O ×2 at 0.9463 0.8317 0.6624; neighbours 1 N at 1.25 Å
O ×2 at 0.1663 0.1291 0.9501; neighbours 1 N at 1.24 Å
O ×2 at 0.9134 0.8113 0.4685; neighbours 1 N at 1.27 Å
O ×2 at 0.4250 0.2213 0.0938; neighbours 1 N at 1.26 Å
O ×2 at 0.2103 0.9451 0.5439; neighbours 1 N at 1.23 Å
O ×2 at 0.4736 0.0531 0.0981; neighbours 1 N at 1.26 Å
O ×2 at 0.1645 0.6201 0.6908; neighbours 2 H at 0.97 Å
O ×2 at 0.8701 0.3022 0.7711; neighbours 2 H at 0.97 Å
O ×2 at 0.4467 0.9567 0.8289; neighbours 2 H at 0.97 Å
O ×2 at 0.8317 0.0907 0.6870; neighbours 2 H at 0.97–0.99 Å
O ×2 at 0.8466 0.8713 0.0385; neighbours 3 H at 0.98–1.04 Å
O ×2 at 0.4533 0.1415 0.4954; neighbours 3 H at 1.00–1.04 Å
Volume 122.3 Å³ per formula unit, formation energy -12.21 eV per formula unit

### H6N4O9
Space group P2_1 (No. 4), 38 atoms in the conventional cell
Cell: a = 4.802 Å, b = 13.191 Å, c = 6.677 Å, β = 97.81 °
H ×2 at 0.9142 0.9154 0.2190; neighbours 1 O at 0.99 Å
H ×2 at 0.5311 0.0348 0.7502; neighbours 1 N at 1.01 Å
H ×2 at 0.7661 0.9562 0.6922; neighbours 1 N at 1.01 Å
H ×2 at 0.2358 0.5719 0.3898; neighbours 1 N at 1.01 Å
H ×2 at 0.8154 0.1754 0.0158; neighbours 1 O at 0.99 Å
H ×2 at 0.4642 0.7945 0.5152; neighbours 1 O at 0.99 Å
N ×2 at 0.2632 0.5291 0.2678; neighbours 3 H at 1.01 Å
N ×2 at 0.1142 0.0179 0.1071; neighbours 3 O at 1.20–1.36 Å
N ×2 at 0.5664 0.2617 0.1285; neighbours 3 O at 1.20–1.34 Å
N ×2 at 0.7819 0.7538 0.3994; neighbours 3 O at 1.20–1.36 Å
O ×2 at 0.9030 0.9899 0.2117; neighbours 1 H at 0.99 Å, 1 N at 1.36 Å
O ×2 at 0.1375 0.1087 0.0872; neighbours 1 N at 1.21 Å
O ×2 at 0.2556 0.9523 0.0469; neighbours 1 N at 1.20 Å
O ×2 at 0.3533 0.3100 0.0988; neighbours 1 N at 1.20 Å
O ×2 at 0.9688 0.7832 0.3078; neighbours 1 N at 1.22 Å
O ×2 at 0.7179 0.2505 0.2906; neighbours 1 N at 1.23 Å
O ×2 at 0.7491 0.6702 0.4636; neighbours 1 N at 1.20 Å
O ×2 at 0.6453 0.2154 0.9664; neighbours 1 H at 0.99 Å, 1 N at 1.34 Å
O ×2 at 0.5928 0.8269 0.4303; neighbours 1 H at 0.99 Å, 1 N at 1.36 Å
Volume 209.5 Å³ per formula unit, formation energy -7.67 eV per formula unit

### H6N2O
Space group P3_121 (No. 152), 27 atoms in the conventional cell
Cell: a = 4.928 Å, c = 10.764 Å
H ×6 at 0.8169 0.7668 0.7482; neighbours 1 N at 1.02 Å
H ×6 at 0.3754 0.5643 0.9255; neighbours 1 N at 1.02 Å
H ×6 at 0.4498 0.9270 0.7658; neighbours 1 O at 0.99 Å
N ×6 at 0.7816 0.1630 0.3546; neighbours 2 H at 1.02 Å, 1 N at 1.47 Å
O ×3 at 0.6079 0.0000 0.8333; neighbours 2 H at 0.99 Å
Volume 75.5 Å³ per formula unit, formation energy -3.54 eV per formula unit

### H6N4O9
Space group P1 (No. 1), 38 atoms in the conventional cell
Cell: a = 5.024 Å, b = 5.545 Å, c = 13.918 Å, α = 90.28 °, β = 90.17 °, γ = 93.29 °
H ×1 at 0.7562 0.9556 0.0375; neighbours 1 N at 1.02 Å
H ×1 at 0.0748 0.8930 0.0172; neighbours 1 N at 1.03 Å
H ×1 at 0.4293 0.1109 0.5172; neighbours 1 N at 1.03 Å
H ×1 at 0.7467 0.0467 0.5393; neighbours 1 N at 1.02 Å
H ×1 at 0.9842 0.1797 0.0090; neighbours 1 N at 1.02 Å
H ×1 at 0.8776 0.9730 0.9284; neighbours 1 N at 1.02 Å
H ×1 at 0.6280 0.0263 0.4296; neighbours 1 N at 1.02 Å
H ×1 at 0.5175 0.8231 0.5100; neighbours 1 N at 1.02 Å
H ×1 at 0.0687 0.7509 0.3924; neighbours 1 O at 1.04 Å
H ×1 at 0.7571 0.6420 0.6938; neighbours 1 O at 0.99 Å
H ×1 at 0.7377 0.3551 0.1943; neighbours 1 O at 0.99 Å
H ×1 at 0.4346 0.2498 0.8922; neighbours 1 O at 1.04 Å
N ×1 at 0.5794 0.9997 0.4999; neighbours 4 H at 1.02 Å
N ×1 at 0.9241 0.0023 0.9989; neighbours 4 H at 1.02 Å
N ×1 at 0.4691 0.5647 0.9891; neighbours 3 O at 1.23–1.27 Å
N ×1 at 0.0363 0.4362 0.4885; neighbours 3 O at 1.23–1.27 Å
N ×1 at 0.8672 0.7231 0.2762; neighbours 3 O at 1.20–1.33 Å
N ×1 at 0.0946 0.7975 0.7166; neighbours 3 O at 1.20–1.37 Å
N ×1 at 0.4001 0.2011 0.2172; neighbours 3 O at 1.21–1.37 Å
N ×1 at 0.6284 0.2755 0.7747; neighbours 3 O at 1.21–1.33 Å
O ×1 at 0.3969 0.7509 0.0295; neighbours 1 N at 1.25 Å
O ×1 at 0.1091 0.2524 0.5300; neighbours 1 N at 1.25 Å
O ×1 at 0.7072 0.5338 0.9751; neighbours 1 N at 1.23 Å
O ×1 at 0.2938 0.4040 0.9616; neighbours 1 N at 1.27 Å
O ×1 at 0.2108 0.5972 0.4618; neighbours 1 N at 1.27 Å
O ×1 at 0.7983 0.4643 0.4727; neighbours 1 N at 1.23 Å
O ×1 at 0.6862 0.7981 0.2302; neighbours 1 N at 1.20 Å
O ×1 at 0.2897 0.8920 0.6793; neighbours 1 N at 1.20 Å
O ×1 at 0.2041 0.1060 0.1799; neighbours 1 N at 1.21 Å
O ×1 at 0.8037 0.1983 0.7266; neighbours 1 N at 1.21 Å
O ×1 at 0.9583 0.8607 0.3494; neighbours 1 H at 1.04 Å, 1 N at 1.33 Å
O ×1 at 0.8988 0.7204 0.6535; neighbours 1 H at 0.99 Å, 1 N at 1.37 Å
O ×1 at 0.5956 0.2749 0.1540; neighbours 1 H at 0.99 Å, 1 N at 1.37 Å
O ×1 at 0.5429 0.1394 0.8485; neighbours 1 H at 1.04 Å, 1 N at 1.33 Å
O ×1 at 0.9741 0.5332 0.2615; neighbours 1 N at 1.23 Å
O ×1 at 0.0528 0.7630 0.8010; neighbours 1 N at 1.21 Å
O ×1 at 0.4432 0.2386 0.3016; neighbours 1 N at 1.21 Å
O ×1 at 0.5229 0.4667 0.7618; neighbours 1 N at 1.23 Å
Volume 193.6 Å³ per formula unit, formation energy -8.85 eV per formula unit

### H3NO4
Space group Pna2_1 (No. 33), 32 atoms in the conventional cell
Cell: a = 5.752 Å, b = 11.096 Å, c = 4.902 Å
H ×4 at 0.1248 0.9008 0.7990; neighbours 1 O at 1.01 Å
H ×4 at 0.3808 0.7338 0.8685; neighbours 1 O at 0.97 Å
H ×4 at 0.5135 0.7331 0.1386; neighbours 1 O at 0.97 Å
N ×4 at 0.2802 0.9319 0.4644; neighbours 3 O at 1.20–1.35 Å
O ×4 at 0.1680 0.9737 0.6866; neighbours 1 H at 1.01 Å, 1 N at 1.35 Å
O ×4 at 0.3315 0.0063 0.2973; neighbours 1 N at 1.20 Å
O ×4 at 0.3168 0.8233 0.4530; neighbours 1 N at 1.23 Å
O ×4 at 0.5327 0.7181 0.9460; neighbours 2 H at 0.97 Å
Volume 78.2 Å³ per formula unit, formation energy -5.49 eV per formula unit